## Polymorphs of Mn3BPO10 (computed, ±2 kcal/mol)

a) P2_1/c, 195.5 Å³ per formula unit, relative energy 62.1 kcal/mol
   Mn: 4 to 6 O at 1.82–2.39 Å
   B: 3 O at 1.27–1.51 Å
   P: 4 O at 1.49–1.59 Å
   O: 0 to 1 P at 1.49–1.59 Å, 0 to 3 Mn at 1.82–2.39 Å, 0 to 2 O at 1.45–1.48 Å, 0 to 1 B at 1.27–1.51 Å
b) Pnma, 155.1 Å³ per formula unit, relative energy 0.0 kcal/mol
   Mn: 5 to 6 O at 1.75–2.09 Å
   B: 4 O at 1.44–1.49 Å
   P: 4 O at 1.52–1.56 Å
   O: 1 to 3 Mn at 1.75–2.09 Å, 0 to 1 B at 1.44–1.49 Å, 0 to 1 P at 1.52–1.56 Å

## Polymorphs of Mn3Co (±0.6 kcal/mol)

1) P6_3/mmc, 44.9 Å³ per formula unit, energy above the lowest 6.2 kcal/mol; a = 5.056 Å, c = 4.060 Å
   Mn (0.334, 0.167, 0.750): 4 Co at 2.50–2.53 Å, 14 Mn at 2.50–3.56 Å
   Co (0.667, 0.333, 0.250): 12 Mn at 2.50–2.53 Å
2) Cmcm, 49.6 Å³ per formula unit, energy above the lowest 0.0 kcal/mol; a = 5.801 Å, b = 8.273 Å, c = 4.132 Å
   Mn (0.500, 0.127, 0.250): 10 Mn at 2.51–2.94 Å, 4 Co at 2.90 Å
   Mn (0.745, 0.376, 0.250): 10 Mn at 2.51–2.95 Å, 4 Co at 2.51–2.54 Å
   Co (0.500, 0.373, 0.750): 12 Mn at 2.51–2.90 Å, 2 Co at 2.95 Å

## Polymorphs of Mn3Cr3W2O16 (±16 kJ/mol)

A) P1, 256.1 Å³ per formula unit, energy above the lowest 81.2 kJ/mol; a = 5.726 Å, b = 5.733 Å, c = 8.889 Å, α = 91.0 °, β = 90.1 °, γ = 118.6 °
   Mn: 6 O at 1.73–2.26 Å, 0 to 1 Cr at 2.68–2.70 Å
   Cr: 6 O at 1.65–2.23 Å, 0 to 1 Mn at 2.68–2.70 Å
   W: 6 O at 1.75–2.40 Å
   O: 0 to 2 Mn at 1.73–2.26 Å, 0 to 1 W at 1.75–2.40 Å, 0 to 2 Cr at 1.65–2.23 Å
B) P1, 263.8 Å³ per formula unit, energy above the lowest 0.0 kJ/mol; a = 5.791 Å, b = 5.792 Å, c = 9.037 Å, α = 90.7 °, β = 90.2 °, γ = 119.5 °
   Mn: 6 O at 1.85–2.15 Å
   Cr: 6 O at 1.93–2.03 Å
   W: 6 O at 1.81–2.08 Å
   O: 0 to 1 W at 1.81–2.08 Å, 0 to 2 Cr at 1.93–2.03 Å, 0 to 2 Mn at 1.85–2.15 Å